# Crystal structures (computed, ±0.05 eV/atom)

Eu8C4N7I9
Space group P3m1 (No. 156), 28 atoms in the conventional cell
Cell: a = 10.504 Å, c = 7.815 Å
Eu ×3 at 0.4661 0.9323 0.1304; neighbours 3 N at 2.60–2.65 Å, 5 I at 3.29–3.67 Å
Eu ×3 at 0.2706 0.1353 0.6150; neighbours 2 N at 2.59 Å, 5 I at 3.30–3.36 Å
Eu ×1 at 0.3333 0.6667 0.5257; neighbours 3 N at 2.54 Å, 3 I at 3.53 Å
Eu ×1 at 0.0000 0.0000 0.2163; neighbours 3 N at 2.62 Å, 6 I at 3.35–3.69 Å
C ×1 at 0.3333 0.6667 0.8591; neighbours 1 N at 1.17 Å
C ×3 at 0.6693 0.8346 0.3827; neighbours 2 N at 1.23 Å
I ×3 at 0.5160 0.0319 0.6781; neighbours 4 Eu at 3.30–3.65 Å
I ×3 at 0.7399 0.8700 0.9133; neighbours 5 Eu at 3.35–3.67 Å
I ×3 at 0.7974 0.5948 0.2227; neighbours 4 Eu at 3.29–3.69 Å
N ×3 at 0.1038 0.8962 0.4478; neighbours 1 C at 1.23 Å, 3 Eu at 2.59–2.62 Å
N ×1 at 0.3333 0.6667 0.0092; neighbours 1 C at 1.17 Å, 3 Eu at 2.60 Å
N ×3 at 0.2268 0.4536 0.3160; neighbours 1 C at 1.23 Å, 3 Eu at 2.54–2.65 Å
Volume 746.8 Å³ per formula unit, formation energy -1.370 eV/atom

EuC6N9
Space group Cmcm (No. 63), 64 atoms in the conventional cell
Cell: a = 7.830 Å, b = 11.263 Å, c = 10.004 Å
Eu ×4 at 0.5000 0.7884 0.2500; neighbours 9 N at 2.48–2.72 Å
C ×16 at 0.3572 0.6447 0.5463; neighbours 2 N at 1.16–1.31 Å
C ×8 at 0.3581 0.9148 0.7500; neighbours 2 N at 1.16–1.31 Å
N ×8 at 0.2286 0.1359 0.2500; neighbours 1 C at 1.16 Å, 1 Eu at 2.48 Å
N ×8 at 0.5000 0.6606 0.4803; neighbours 2 C at 1.31 Å, 1 Eu at 2.72 Å
N ×16 at 0.7244 0.1348 0.5976; neighbours 1 C at 1.16 Å, 1 Eu at 2.48 Å
N ×4 at 0.5000 0.9766 0.7500; neighbours 2 C at 1.31 Å, 1 Eu at 2.65 Å
Volume 220.6 Å³ per formula unit, formation energy 0.103 eV/atom

Eu2CN2O2
Space group P-3m1 (No. 164), 7 atoms in the conventional cell
Cell: a = 3.782 Å, c = 8.211 Å
Eu ×2 at 0.3333 0.6667 0.3203; neighbours 4 O at 2.27–2.32 Å, 3 N at 2.59 Å
C ×1 at 0.0000 0.0000 0.0000; neighbours 2 N at 1.23 Å
N ×2 at 0.0000 0.0000 0.8502; neighbours 1 C at 1.23 Å, 3 Eu at 2.59 Å
O ×2 at 0.3333 0.6667 0.6034; neighbours 4 Eu at 2.27–2.32 Å
Volume 101.7 Å³ per formula unit, formation energy -2.040 eV/atom
Same arrangement of atoms: Pr2CN2O2, Y2CN2O2, Yb2CN2O2, Ce2CN2O2

Na3EuC3O9
Space group Ama2 (No. 40), 64 atoms in the conventional cell
Cell: a = 9.879 Å, b = 10.935 Å, c = 7.095 Å
Na ×4 at 0.2500 0.4817 0.1121; neighbours 6 O at 2.26–2.41 Å
Na ×4 at 0.0000 0.5000 0.4299; neighbours 8 O at 2.40–2.60 Å
Na ×4 at 0.7500 0.7956 0.9994; neighbours 9 O at 2.36–2.64 Å
Eu ×4 at 0.2500 0.7720 0.0008; neighbours 9 O at 2.38–2.50 Å
C ×4 at 0.7500 0.5119 0.7283; neighbours 3 O at 1.27–1.30 Å
C ×8 at 0.0008 0.7044 0.1741; neighbours 3 O at 1.28–1.29 Å
O ×8 at 0.8863 0.6649 0.2329; neighbours 1 C at 1.28 Å, 3 Na at 2.26–2.57 Å, 1 Eu at 2.43 Å
O ×8 at 0.6097 0.3588 0.2010; neighbours 1 C at 1.29 Å, 3 Na at 2.32–2.62 Å, 1 Eu at 2.45 Å
O ×8 at 0.0106 0.8048 0.0838; neighbours 1 C at 1.28 Å, 2 Na at 2.40–2.64 Å, 1 Eu at 2.46 Å
O ×4 at 0.7500 0.6168 0.8081; neighbours 1 C at 1.28 Å, 2 Na at 2.38–2.41 Å, 1 Eu at 2.50 Å
O ×4 at 0.7500 0.5092 0.5445; neighbours 1 C at 1.30 Å, 3 Na at 2.36–2.60 Å, 1 Eu at 2.41 Å
O ×4 at 0.7500 0.4127 0.8225; neighbours 1 C at 1.27 Å, 2 Na at 2.36–2.63 Å, 1 Eu at 2.38 Å
Volume 191.6 Å³ per formula unit, formation energy -2.168 eV/atom

---

# CaEu2O3 polymorphs (±0.9 kcal/mol)

a) C2/c, 94.0 Å³ per formula unit, energy above the lowest 0.0 kcal/mol; a = 6.134 Å, b = 10.627 Å, c = 6.115 Å, β = 109.4 °
   Ca (0.000, 0.081, 0.250): 6 O at 2.43–2.52 Å
   Eu (0.500, 0.251, 0.250): 6 O at 2.50–2.58 Å
   Eu (0.000, 0.417, 0.250): 6 O at 2.50–2.57 Å
   O (0.763, 0.079, 0.499): 2 Ca at 2.43 Å, 4 Eu at 2.50–2.58 Å
   O (0.750, 0.250, 0.000): 4 Eu at 2.50 Å, 2 Ca at 2.52 Å
b) Cmcm, 92.9 Å³ per formula unit, energy above the lowest 11.2 kcal/mol; a = 10.370 Å, b = 5.972 Å, c = 6.001 Å
   Ca (0.000, 0.337, 0.750): 6 O at 2.43–2.51 Å
   Eu (0.834, 0.167, 0.250): 6 O at 2.49–2.56 Å
   O (0.658, 0.000, 0.000): 2 Ca at 2.43 Å, 4 Eu at 2.49–2.56 Å
   O (0.500, 0.500, 0.000): 4 Eu at 2.49 Å, 2 Ca at 2.51 Å

---

# CaEuS2 polymorphs (±7 meV/atom)

1) R-3m, 97.8 Å³ per formula unit, relative energy 0 meV/atom
   Ca: 6 S at 2.86 Å
   Eu: 6 S at 2.94 Å
   S: 3 Ca at 2.86 Å, 3 Eu at 2.94 Å
2) P4/mmm, 98.1 Å³ per formula unit, relative energy 13 meV/atom
   Ca: 6 S at 2.91 Å
   Eu: 6 S at 2.91 Å
   S: 4 Eu at 2.91 Å, 2 Ca at 2.91 Å
   S: 4 Ca at 2.91 Å, 2 Eu at 2.91 Å

---

# Crystal structures (±1.2 kcal/mol per atom)

### EuCdSn
Space group P6_3mc (No. 186), 6 atoms in the conventional cell
Cell: a = 4.903 Å, c = 7.814 Å
Eu ×2 at 0.0000 0.0000 0.2528
Cd ×2 at 0.6667 0.3333 0.4569
Sn ×2 at 0.6667 0.3333 0.0433
Volume 81.3 Å³ per formula unit, formation energy -46 kcal/mol

### Eu2CdSn
Space group Fm-3m (No. 225), 16 atoms in the conventional cell
Cell: a = 7.854 Å
Eu ×8 at 0.2500 0.2500 0.2500
Cd ×4 at 0.0000 0.0000 0.5000
Sn ×4 at 0.5000 0.0000 0.5000
Volume 121.1 Å³ per formula unit, formation energy -58 kcal/mol

### EuCdTl2
Space group Fm-3m (No. 225), 16 atoms in the conventional cell
Cell: a = 7.499 Å
Eu ×4 at 0.5000 0.5000 0.5000
Tl ×8 at 0.7500 0.7500 0.7500
Cd ×4 at 0.5000 0.0000 0.5000
Volume 105.4 Å³ per formula unit, formation energy -31 kcal/mol

### Eu2CdTl
Space group Fm-3m (No. 225), 16 atoms in the conventional cell
Cell: a = 7.889 Å
Eu ×8 at 0.2500 0.2500 0.7500
Tl ×4 at 0.0000 0.5000 0.0000
Cd ×4 at 0.0000 0.0000 0.0000
Volume 122.8 Å³ per formula unit, formation energy -43 kcal/mol

### YbEuCd2
Space group Fm-3m (No. 225), 16 atoms in the conventional cell
Cell: a = 7.713 Å
Yb ×4 at 0.5000 0.0000 0.5000
Eu ×4 at 0.5000 0.5000 0.5000
Cd ×8 at 0.7500 0.7500 0.7500
Volume 114.7 Å³ per formula unit, formation energy -31 kcal/mol

### Eu2ZnCd
Space group Fm-3m (No. 225), 16 atoms in the conventional cell
Cell: a = 7.735 Å
Eu ×8 at 0.7500 0.7500 0.2500
Zn ×4 at 0.0000 0.0000 0.0000
Cd ×4 at 0.0000 0.5000 0.0000
Volume 115.7 Å³ per formula unit, formation energy -25 kcal/mol